Crystal structures (calculated, from a machine-learned potential, ±5 kJ/mol per atom)

Mg14NbMn
Space group P-6m2 (No. 187), 16 atoms in the conventional cell
Cell: a = 6.288 Å, c = 10.010 Å
Mg ×3 at 0.0005 0.5002 0.0000; neighbours 10 Mg at 3.11–3.15 Å, 2 Mn at 3.14 Å
Mg ×3 at 0.0036 0.5018 0.5000; neighbours 10 Mg at 3.09–3.18 Å, 2 Nb at 3.14 Å
Mg ×6 at 0.1604 0.8396 0.2526; neighbours 10 Mg at 3.03–3.26 Å, 1 Nb at 3.03 Å, 1 Mn at 3.07 Å
Mg ×2 at 0.6667 0.3333 0.2521; neighbours 12 Mg at 3.09–3.14 Å
Mn ×1 at 0.0000 0.0000 0.0000; neighbours 12 Mg at 3.07–3.14 Å
Nb ×1 at 0.0000 0.0000 0.5000; neighbours 12 Mg at 3.03–3.14 Å
Volume 342.8 Å³ per formula unit, formation energy 158 kJ/mol
Same arrangement of atoms: Mg14VAl, Mg14CdSb, Mg14CeCd, BaMg14Mo

GdPd2Sn
Space group Fm-3m (No. 225), 16 atoms in the conventional cell
Cell: a = 6.725 Å
Gd ×4 at 0.0000 0.0000 0.0000; neighbours 8 Pd at 2.91 Å, 6 Sn at 3.36 Å, 12 Gd at 4.76 Å
Sn ×4 at 0.5000 0.0000 0.0000; neighbours 8 Pd at 2.91 Å, 6 Gd at 3.36 Å
Pd ×8 at 0.2500 0.7500 0.2500; neighbours 4 Sn at 2.91 Å, 4 Gd at 2.91 Å, 6 Pd at 3.36 Å
Volume 76.0 Å³ per formula unit, formation energy -363 kJ/mol
Same arrangement of atoms: LiHoAu2, LuRh2Zn, DyZrRu2, PmRh2Zn